Relaxed crystal structures (computed, machine-learned potential, ±0.05 eV/atom)

Ge6C4NO13
Space group P2_1/c (No. 14), 96 atoms in the conventional cell
Cell: a = 9.963 Å, b = 9.212 Å, c = 18.699 Å, β = 110.97 °
Ge ×4 at 0.0641 0.5762 0.2887
Ge ×4 at 0.3247 0.3834 0.4033
Ge ×4 at 0.3380 0.5893 0.5462
Ge ×4 at 0.9189 0.6527 0.1106
Ge ×4 at 0.0897 0.7495 0.4260
Ge ×4 at 0.9213 0.4453 0.3937
C ×4 at 0.7338 0.7040 0.8650
C ×4 at 0.6914 0.5512 0.8724
C ×4 at 0.5770 0.6052 0.8016
C ×4 at 0.5997 0.6401 0.9030
N ×4 at 0.5792 0.7445 0.8402
O ×4 at 0.2373 0.5141 0.3367
O ×4 at 0.0452 0.5877 0.1942
O ×4 at 0.0578 0.7474 0.3281
O ×4 at 0.9334 0.4645 0.3029
O ×4 at 0.3384 0.4294 0.4961
O ×4 at 0.4906 0.3595 0.3964
O ×4 at 0.2335 0.2197 0.3770
O ×4 at 0.2694 0.7355 0.4851
O ×4 at 0.7456 0.4449 0.3884
O ×4 at 0.0239 0.5863 0.4492
O ×4 at 0.0001 0.7786 0.0706
O ×4 at 0.8526 0.5068 0.0459
O ×4 at 0.0205 0.9143 0.4468
Volume 400.6 Å³ per formula unit, formation energy -0.787 eV/atom

---

Na3GeCPO7
Space group P1 (No. 1), 26 atoms in the conventional cell
Cell: a = 5.329 Å, b = 6.794 Å, c = 9.298 Å, α = 88.24 °, β = 83.91 °, γ = 87.15 °
Na ×1 at 0.0129 0.4372 0.0047
Na ×1 at 0.5443 0.1365 0.1590
Na ×1 at 0.5190 0.4901 0.4689
Na ×1 at 0.4781 0.9913 0.5270
Na ×1 at 0.4883 0.6596 0.8444
Na ×1 at 0.0110 0.9534 0.9783
Ge ×1 at 0.0466 0.7541 0.3438
Ge ×1 at 0.9325 0.2457 0.6566
P ×1 at 0.0214 0.2692 0.3353
P ×1 at 0.9883 0.7637 0.6698
C ×1 at 0.4479 0.7288 0.1369
C ×1 at 0.5327 0.2088 0.8586
O ×1 at 0.6505 0.7893 0.0717
O ×1 at 0.2677 0.6734 0.0707
O ×1 at 0.9638 0.1908 0.1933
O ×1 at 0.9455 0.4951 0.3365
O ×1 at 0.4119 0.7290 0.2802
O ×1 at 0.2942 0.2330 0.3675
O ×1 at 0.8386 0.1843 0.4636
O ×1 at 0.1768 0.7127 0.5334
O ×1 at 0.7201 0.7376 0.6345
O ×1 at 0.5722 0.2066 0.7151
O ×1 at 0.0339 0.9846 0.6989
O ×1 at 0.0613 0.6514 0.8024
O ×1 at 0.7218 0.2442 0.9260
O ×1 at 0.3188 0.1790 0.9227
Volume 167.1 Å³ per formula unit, formation energy -2.090 eV/atom

---

Ni3GeC
Space group Pm-3m (No. 221), 5 atoms in the conventional cell
Cell: a = 3.793 Å
Ni ×3 at 0.0000 0.5000 0.5000
Ge ×1 at 0.0000 0.0000 0.0000
C ×1 at 0.5000 0.5000 0.5000
Volume 54.6 Å³ per formula unit, formation energy 0.062 eV/atom
Same arrangement of atoms: CdNi3N, Lu3AlN, Tb3AlC, Sm3InN


Relaxed crystal structures (±0.05 eV per atom)

Sm5Ge3C
Space group P6_3/mcm (No. 193), 18 atoms in the conventional cell
Cell: a = 8.636 Å, c = 6.514 Å
Sm ×4 at 0.6667 0.3333 0.0000; neighbours 6 Ge at 3.08 Å, 8 Sm at 3.26–3.82 Å
Sm ×6 at 0.7769 0.7769 0.7500; neighbours 2 C at 2.52 Å, 5 Ge at 3.08–3.64 Å, 10 Sm at 3.34–3.82 Å
Ge ×6 at 0.4108 0.4108 0.7500; neighbours 9 Sm at 3.08–3.64 Å
C ×2 at 0.0000 0.0000 0.0000; neighbours 6 Sm at 2.52 Å
Volume 210.3 Å³ per formula unit, formation energy -7.08 eV per formula unit

---

Tb5Ge3C
Space group P6_3/mcm (No. 193), 18 atoms in the conventional cell
Cell: a = 8.484 Å, c = 6.421 Å
Tb ×4 at 0.3333 0.6667 0.5000; neighbours 6 Ge at 3.03 Å, 8 Tb at 3.21–3.75 Å
Tb ×6 at 0.7770 0.0000 0.2500; neighbours 2 C at 2.48 Å, 5 Ge at 3.01–3.58 Å, 10 Tb at 3.28–3.75 Å
Ge ×6 at 0.4096 0.0000 0.2500; neighbours 9 Tb at 3.01–3.58 Å
C ×2 at 0.0000 0.0000 0.5000; neighbours 6 Tb at 2.48 Å
Volume 200.1 Å³ per formula unit, formation energy -7.60 eV per formula unit

---

Tm5Ge3C
Space group P6_3/mcm (No. 193), 18 atoms in the conventional cell
Cell: a = 8.302 Å, c = 6.295 Å
Tm ×4 at 0.6667 0.3333 0.0000; neighbours 6 Ge at 2.96 Å, 8 Tm at 3.15–3.68 Å
Tm ×6 at 0.7778 0.7778 0.7500; neighbours 2 C at 2.42 Å, 5 Ge at 2.95–3.51 Å, 10 Tm at 3.19–3.68 Å
Ge ×6 at 0.4099 0.4099 0.7500; neighbours 9 Tm at 2.95–3.51 Å
C ×2 at 0.0000 0.0000 0.0000; neighbours 6 Tm at 2.42 Å
Volume 187.9 Å³ per formula unit, formation energy -7.87 eV per formula unit

---

V3GeC
Space group Cmcm (No. 63), 20 atoms in the conventional cell
Cell: a = 3.045 Å, b = 10.079 Å, c = 7.832 Å
V ×4 at 0.5000 0.0424 0.2500; neighbours 2 C at 2.00 Å, 3 Ge at 2.54–3.00 Å, 12 V at 2.80–3.67 Å
V ×8 at 0.5000 0.3704 0.4533; neighbours 2 C at 2.04 Å, 3 Ge at 2.54–2.60 Å, 11 V at 2.71–3.67 Å
Ge ×4 at 0.0000 0.2443 0.2500; neighbours 9 V at 2.54–3.00 Å
C ×4 at 0.5000 0.0000 0.5000; neighbours 6 V at 2.00–2.04 Å
Volume 60.1 Å³ per formula unit, formation energy -2.54 eV per formula unit

---

Y5Ge3C
Space group P6_3/mcm (No. 193), 18 atoms in the conventional cell
Cell: a = 8.438 Å, c = 6.433 Å
Y ×4 at 0.6667 0.3333 0.5000; neighbours 6 Ge at 3.02 Å, 8 Y at 3.22–3.74 Å
Y ×6 at 0.7778 0.7778 0.2500; neighbours 2 C at 2.47 Å, 5 Ge at 3.00–3.59 Å, 10 Y at 3.25–3.74 Å
Ge ×6 at 0.4100 0.4100 0.2500; neighbours 9 Y at 3.00–3.59 Å
C ×2 at 0.0000 0.0000 0.5000; neighbours 6 Y at 2.47 Å
Volume 198.4 Å³ per formula unit, formation energy -7.88 eV per formula unit

---

C19H34
Space group P2_1 (No. 4), 106 atoms in the conventional cell
Cell: a = 10.323 Å, b = 7.275 Å, c = 10.666 Å, β = 105.31 °
H ×2 at 0.7056 0.1817 0.2552; neighbours 1 C at 1.09 Å
H ×2 at 0.8629 0.6208 0.8113; neighbours 1 C at 1.09 Å
H ×2 at 0.9681 0.7863 0.9078; neighbours 1 C at 1.09 Å
H ×2 at 0.8972 0.8273 0.7421; neighbours 1 C at 1.09 Å
H ×2 at 0.6385 0.8987 0.4374; neighbours 1 C at 1.09 Å
H ×2 at 0.6693 0.6960 0.5300; neighbours 1 C at 1.09 Å
H ×2 at 0.7866 0.8768 0.5628; neighbours 1 C at 1.09 Å
H ×2 at 0.8821 0.1838 0.3147; neighbours 1 C at 1.09 Å
H ×2 at 0.7807 0.1653 0.4233; neighbours 1 C at 1.09 Å
H ×2 at 0.9999 0.4573 0.4546; neighbours 1 C at 1.09 Å
H ×2 at 0.8893 0.4186 0.5528; neighbours 1 C at 1.09 Å
H ×2 at 0.9020 0.6392 0.4893; neighbours 1 C at 1.09 Å
H ×2 at 0.3061 0.9850 0.6376; neighbours 1 C at 1.10 Å
H ×2 at 0.5975 0.5697 0.1291; neighbours 1 C at 1.10 Å
H ×2 at 0.6598 0.3556 0.0953; neighbours 1 C at 1.09 Å
H ×2 at 0.1059 0.9697 0.7999; neighbours 1 C at 1.10 Å
H ×2 at 0.0808 0.2705 0.6834; neighbours 1 C at 1.09 Å
H ×2 at 0.7455 0.8074 0.2578; neighbours 1 C at 1.10 Å
H ×2 at 0.8739 0.9669 0.1236; neighbours 1 C at 1.09 Å
H ×2 at 0.2913 0.6302 0.0798; neighbours 1 C at 1.10 Å
H ×2 at 0.8818 0.0937 0.9438; neighbours 1 C at 1.09 Å
H ×2 at 0.7938 0.3112 0.7639; neighbours 1 C at 1.09 Å
H ×2 at 0.1450 0.6143 0.2943; neighbours 1 C at 1.09 Å
H ×2 at 0.5615 0.1965 0.6920; neighbours 1 C at 1.10 Å
H ×2 at 0.6325 0.2037 0.5597; neighbours 1 C at 1.09 Å
H ×2 at 0.4985 0.9187 0.5785; neighbours 1 C at 1.10 Å
H ×2 at 0.4526 0.3944 0.1994; neighbours 1 C at 1.10 Å
H ×2 at 0.5108 0.1130 0.3307; neighbours 1 C at 1.09 Å
H ×2 at 0.6587 0.5510 0.7050; neighbours 1 C at 1.09 Å
H ×2 at 0.4915 0.6047 0.8990; neighbours 1 C at 1.10 Å
H ×2 at 0.5566 0.3956 0.8603; neighbours 1 C at 1.09 Å
H ×2 at 0.7870 0.5023 0.9595; neighbours 1 C at 1.10 Å
H ×2 at 0.3495 0.3542 0.9909; neighbours 1 C at 1.10 Å
H ×2 at 0.9478 0.7582 0.0973; neighbours 1 C at 1.09 Å
C ×2 at 0.8773 0.7679 0.8287; neighbours 3 H at 1.09 Å, 1 C at 1.53 Å
C ×2 at 0.6798 0.8450 0.5353; neighbours 3 H at 1.09 Å, 1 C at 1.53 Å
C ×2 at 0.9013 0.4931 0.4676; neighbours 3 H at 1.09 Å, 1 C at 1.53 Å
C ×2 at 0.7886 0.2311 0.3338; neighbours 3 H at 1.09 Å, 1 C at 1.53 Å
C ×2 at 0.7903 0.4402 0.3475; neighbours 1 H at 1.10 Å, 3 C at 1.53 Å
C ×2 at 0.6845 0.5016 0.1081; neighbours 2 H at 1.09 Å, 2 C at 1.52 Å
C ×2 at 0.8066 0.5331 0.2232; neighbours 1 H at 1.10 Å, 3 C at 1.53 Å
C ×2 at 0.8321 0.7398 0.2359; neighbours 2 H at 1.09 Å, 2 C at 1.53 Å
C ×2 at 0.8557 0.8193 0.1113; neighbours 2 H at 1.09 Å, 2 C at 1.53 Å
C ×2 at 0.7575 0.8607 0.8627; neighbours 4 C at 1.53–1.55 Å
C ×2 at 0.7383 0.7826 0.9922; neighbours 1 H at 1.10 Å, 3 C at 1.53–1.55 Å
C ×2 at 0.7030 0.5773 0.9808; neighbours 1 H at 1.10 Å, 3 C at 1.52 Å
C ×2 at 0.5767 0.5433 0.8707; neighbours 2 H at 1.09 Å, 2 C at 1.52 Å
C ×2 at 0.5855 0.6269 0.7423; neighbours 2 H at 1.09 Å, 2 C at 1.52 Å
C ×2 at 0.6227 0.8300 0.7587; neighbours 1 H at 1.10 Å, 3 C at 1.53–1.55 Å
C ×2 at 0.6058 0.9294 0.6279; neighbours 1 H at 1.10 Å, 3 C at 1.53 Å
C ×2 at 0.6383 0.1338 0.6518; neighbours 2 H at 1.09 Å, 2 C at 1.52 Å
C ×2 at 0.7753 0.1641 0.7472; neighbours 2 H at 1.09 Å, 2 C at 1.52 Å
C ×2 at 0.7835 0.0686 0.8764; neighbours 2 H at 1.09 Å, 2 C at 1.53 Å
Volume 386.3 Å³ per formula unit, formation energy -8.97 eV per formula unit